## Mixtures of solids and their lowest-energy products at 0 K (calculated)

Pr2S3 + Y → 2 PrS + YS
Formation energies (kcal/mol): Pr2S3 -279.8; Y 0.0; PrS -109.0; YS -105.4.
ΔE = 2×(-109.0) + 1×(-105.4) − 1×(-279.8) − 1×(0.0) ≈ -44 ± 5 kcal/mol

3 SbF5 + 5 Sm → 3 Sb + 5 SmF3
Formation energies (kcal/mol): SbF5 -322.0; Sm 0.0; Sb 0.0; SmF3 -404.6.
ΔE = 3×(0.0) + 5×(-404.6) − 3×(-322.0) − 5×(0.0) ≈ -1057 ± 10 kcal/mol

CrI3 + SiI4: no products of lower energy found

LiCl + CaCl2: no products of lower energy found

RbI + HfI4: no products of lower energy found

TlCl3 + NdCl3: no products of lower energy found

La2Te3 + 6 Li → 2 La + 3 Li2Te
Formation energies (kcal/mol): La2Te3 -211; Li 0; La 0; Li2Te -83.
ΔE = 2×(0) + 3×(-83) − 1×(-211) − 6×(0) = -38 ± 10 kcal/mol

Y2Se3 + ZrSe2: no products of lower energy found

---

## Crystal structures of PrS2 (±1.9 kJ/mol)

a) Pnma, 64.3 Å³ per formula unit, energy above the lowest 0.0 kJ/mol
   Pr: 9 S at 2.84–3.15 Å
   S: 5 Pr at 2.84–3.06 Å
   S: 1 S at 2.10 Å, 4 Pr at 2.96–3.05 Å
   S: 1 S at 2.10 Å, 4 Pr at 2.86–3.15 Å
b) C2/m, 68.1 Å³ per formula unit, energy above the lowest 30.3 kJ/mol
   Pr: 9 S at 2.81–3.85 Å
   S: 5 Pr at 2.81–3.85 Å
   S: 1 S at 2.09 Å, 4 Pr at 2.94–3.05 Å
c) P2_1/c, 64.5 Å³ per formula unit, energy above the lowest 0.1 kJ/mol
   Pr: 9 S at 2.82–3.14 Å
   S: 5 Pr at 2.82–3.09 Å
   S: 1 S at 2.13 Å, 4 Pr at 2.84–3.14 Å

---

## Relaxed crystal structures (±4 kJ/mol per atom)

### PrThUS5
Space group P2_12_12_1 (No. 19), 32 atoms in the conventional cell
Cell: a = 7.434 Å, b = 8.083 Å, c = 11.926 Å
Pr ×4 at 0.4800 0.2498 0.4302; neighbours 8 S at 2.84–3.09 Å
Th ×4 at 0.5227 0.2499 0.0738; neighbours 8 S at 2.82–2.98 Å
U ×4 at 0.9270 0.9985 0.2563; neighbours 8 S at 2.69–3.71 Å
S ×4 at 0.1631 0.7895 0.1499; neighbours 2 U at 2.69–2.75 Å, 2 Pr at 2.84 Å
S ×4 at 0.8350 0.7074 0.3525; neighbours 2 U at 2.71–2.77 Å, 2 Th at 2.82–2.86 Å
S ×4 at 0.8000 0.0065 0.0333; neighbours 2 U at 2.82–3.71 Å, 2 Th at 2.87–2.89 Å, 2 Pr at 2.91–2.97 Å
S ×4 at 0.1743 0.9911 0.4358; neighbours 1 U at 2.82 Å, 2 Th at 2.94–2.98 Å, 2 Pr at 3.00–3.09 Å
S ×4 at 0.5390 0.9986 0.2505; neighbours 1 U at 2.89 Å, 2 Th at 2.93 Å, 2 Pr at 2.95–2.98 Å
Volume 179.1 Å³ per formula unit, formation energy -1695 kJ/mol

### PrTmS3
Space group P2_1/m (No. 11), 40 atoms in the conventional cell
Cell: a = 10.881 Å, b = 3.929 Å, c = 21.305 Å, β = 101.40 °
Pr ×2 at 0.6958 0.7500 0.7667; neighbours 8 S at 2.86–3.45 Å
Pr ×2 at 0.0886 0.7500 0.8635; neighbours 8 S at 2.80–3.31 Å
Pr ×2 at 0.3068 0.7500 0.7333; neighbours 8 S at 2.87–2.94 Å
Pr ×2 at 0.2010 0.7500 0.5376; neighbours 8 S at 2.85–3.09 Å
Tm ×2 at 0.4464 0.7500 0.4163; neighbours 6 S at 2.58–2.76 Å
Tm ×2 at 0.0311 0.7500 0.3516; neighbours 6 S at 2.62–2.77 Å
Tm ×2 at 0.1801 0.7500 0.0458; neighbours 7 S at 2.69–2.88 Å
Tm ×2 at 0.5240 0.7500 0.0887; neighbours 7 S at 2.69–2.88 Å
S ×2 at 0.9153 0.7500 0.0372; neighbours 3 Tm at 2.71–2.85 Å, 2 Pr at 2.89 Å
S ×2 at 0.7947 0.7500 0.3649; neighbours 1 Tm at 2.64 Å, 4 Pr at 2.85–2.92 Å
S ×2 at 0.2550 0.7500 0.3227; neighbours 2 Tm at 2.58–2.63 Å, 2 Pr at 2.86 Å
S ×2 at 0.3618 0.7500 0.9644; neighbours 4 Tm at 2.69–2.88 Å, 1 Pr at 3.31 Å
S ×2 at 0.4952 0.7500 0.2204; neighbours 1 Tm at 2.88 Å, 4 Pr at 2.91–2.94 Å
S ×2 at 0.7504 0.7500 0.1739; neighbours 1 Tm at 2.76 Å, 4 Pr at 2.85–2.94 Å
S ×2 at 0.1259 0.7500 0.1636; neighbours 1 Tm at 2.69 Å, 4 Pr at 2.95–3.02 Å
S ×2 at 0.6442 0.7500 0.5139; neighbours 3 Tm at 2.68–2.76 Å, 2 Pr at 2.94 Å
S ×2 at 0.9423 0.7500 0.5552; neighbours 2 Tm at 2.77 Å, 3 Pr at 2.91–3.00 Å
S ×2 at 0.0356 0.7500 0.7294; neighbours 2 Tm at 2.62 Å, 2 Pr at 2.80–2.93 Å
S ×2 at 0.4528 0.7500 0.6350; neighbours 2 Tm at 2.60 Å, 3 Pr at 2.87–3.45 Å
S ×2 at 0.6565 0.7500 0.9005; neighbours 4 Tm at 2.74–2.82 Å, 1 Pr at 2.97 Å
Volume 111.6 Å³ per formula unit, formation energy -1164 kJ/mol

---

## Isostructural PrJ3S6, J = Ho, Er, Tm and Lu, P2_1/m (No. 11) (±0.03 eV/atom)

- PrHo3S6: a 10.938 Å, b 3.961 Å, c 11.245 Å, β 108.5 °, volume per formula unit 231.0 Å³, J–S distance 2.64 Å, formation energy from the elements -2.417 eV/atom
- PrEr3S6: a 10.914 Å, b 3.949 Å, c 11.215 Å, β 108.5 °, volume per formula unit 229.1 Å³, J–S distance 2.63 Å, formation energy from the elements -2.425 eV/atom
- PrTm3S6: a 10.890 Å, b 3.935 Å, c 11.182 Å, β 108.6 °, volume per formula unit 227.1 Å³, J–S distance 2.62 Å, formation energy from the elements -2.404 eV/atom
- PrLu3S6: a 10.857 Å, b 3.900 Å, c 11.112 Å, β 108.9 °, volume per formula unit 222.5 Å³, J–S distance 2.60 Å, formation energy from the elements -2.391 eV/atom

---

## Mixtures of solids and their lowest-energy products at 0 K

Pr2S3 + 2 Li ⟶ Li2S + 2 PrS   -188 ± 20 kJ/mol
CoF3 + WF6: no products of lower energy found
3 In2Te3 + PbTe ⟶ In6PbTe10   -16 ± 50 kJ/mol
HfI4 + Cr: no products of lower energy found
3 IrSe2 + 4 Ho ⟶ 3 Ir + 2 Ho2Se3   -1740 ± 50 kJ/mol
TiCl4 + EuCl3: no products of lower energy found
EuCl2 + AsCl3: no products of lower energy found
Li2Te + SnTe: no products of lower energy found
TbI3 + Zr: no products of lower energy found
Eu2O3 + 2 IrO2 ⟶ Eu2Ir2O7   -45 ± 18 kJ/mol

---

Pr2S3 + 2 Na -> Na2S + 2 PrS   -27 ± 6 kcal/mol
5 LuI3 + 6 Pr -> 5 Lu + 3 Pr2I5   -109 ± 12 kcal/mol
2 HoF3 + 3 Sr -> 2 Ho + 3 SrF2   -69 ± 5 kcal/mol
PdS2 + OsS2: no products of lower energy found

---

Pr2S3 + W: no products of lower energy found
2 BiI3 + 3 Pb = 2 Bi + 3 PbI2   -2.26 ± 0.2 eV
2 LaBr3 + 3 Sr = 2 La + 3 SrBr2   -3.73 ± 0.2 eV
3 NiI2 + 2 Tm = 3 Ni + 2 TmI3   -8.81 ± 0.2 eV

---

Pr2S3 + CaS: no products of lower energy found

3 NiF2 + 2 Al → 3 Ni + 2 AlF3
Formation energies (kcal/mol): NiF2 -157.7; Al 0.0; Ni 0.0; AlF3 -362.1.
ΔE = 3×(0.0) + 2×(-362.1) − 3×(-157.7) − 2×(0.0) ≈ -251 ± 5 kcal/mol

2 Rh2S3 + 3 Zr → 4 Rh + 3 ZrS2
Formation energies (kcal/mol): Rh2S3 -67.14; Zr 0.00; Rh 0.00; ZrS2 -120.55.
ΔE = 4×(0.00) + 3×(-120.55) − 2×(-67.14) − 3×(0.00) ≈ -227 ± 10 kcal/mol

TlBr3 + TcBr4: no products of lower energy found

TlF + LiF: no products of lower energy found

Al2Te3 + PbTe: no products of lower energy found

Eu2O3 + Rh2O3 → 2 EuRhO3
Formation energies (kcal/mol): Eu2O3 -398.4; Rh2O3 -98.8; EuRhO3 -256.4.
ΔE = 2×(-256.4) − 1×(-398.4) − 1×(-98.8) ≈ -16 ± 4 kcal/mol

NiCl2 + Ba → Ni + BaCl2
Formation energies (kcal/mol): NiCl2 -75; Ba 0; Ni 0; BaCl2 -207.
ΔE = 1×(0) + 1×(-207) − 1×(-75) − 1×(0) = -132 ± 1.8 kcal/mol

---

Pr2S3 + K = PrS + KPrS2   -110 ± 20 kJ/mol
MoO3 + 2 Ac = Mo + Ac2O3   -1012 ± 11 kJ/mol
NaCl + AuCl3 = NaAuCl4   -26 ± 4 kJ/mol

---

## Median bond lengths in relaxed crystals

- Pr–S: neighbours 6, average length, median 2.83 Å, average length, middle 80% 2.79–2.85 Å, crystals 15, example LiPrS2
- Pr–S: neighbours 7, average length, median 2.92 Å, average length, middle 80% 2.86–2.96 Å, crystals 15, example Pr2S3
- Pr–S: neighbours 8, average length, median 2.95 Å, average length, middle 80% 2.90–3.01 Å, crystals 66, example Pr2EuS4
- Pr–S: neighbours 9, average length, median 2.98 Å, average length, middle 80% 2.90–3.06 Å, crystals 7, example PrS2